## Crystal structures (computed, machine-learned potential, ±1.2 kcal/mol per atom)

Rb2Mo9S11
Space group R-3c (No. 167), 132 atoms in the conventional cell
Cell: a = 9.309 Å, c = 35.939 Å
Rb ×12 at 0.6667 0.3333 0.3842
Mo ×36 at 0.4989 0.3237 0.6459
Mo ×18 at 0.8334 0.3333 0.5833
S ×18 at 0.3612 0.3333 0.5833
S ×36 at 0.6266 0.9814 0.3587
S ×12 at 0.6667 0.3333 0.4696
Volume 449.6 Å³ per formula unit, formation energy -438 kcal/mol

V3P4O16
Space group P2_1 (No. 4), 46 atoms in the conventional cell
Cell: a = 7.531 Å, b = 7.340 Å, c = 10.078 Å, β = 93.84 °
V ×2 at 0.2398 0.4812 0.1247
V ×2 at 0.7689 0.0367 0.3645
V ×2 at 0.3300 0.1322 0.6799
P ×2 at 0.5466 0.8267 0.1053
P ×2 at 0.4290 0.2906 0.3919
P ×2 at 0.9377 0.2070 0.6472
P ×2 at 0.0484 0.6796 0.8796
O ×2 at 0.4773 0.6133 0.6311
O ×2 at 0.4048 0.9588 0.0991
O ×2 at 0.5677 0.4444 0.4040
O ×2 at 0.3020 0.3574 0.7758
O ×2 at 0.7929 0.1435 0.0199
O ×2 at 0.1065 0.0713 0.6652
O ×2 at 0.4932 0.1253 0.8389
O ×2 at 0.0142 0.3785 0.1040
O ×2 at 0.6502 0.8163 0.9767
O ×2 at 0.3463 0.2901 0.5332
O ×2 at 0.8399 0.1805 0.7712
O ×2 at 0.2832 0.3391 0.2889
O ×2 at 0.9883 0.8928 0.3826
O ×2 at 0.9164 0.5380 0.8572
O ×2 at 0.8393 0.1951 0.2585
O ×2 at 0.1821 0.6429 0.4701
Volume 277.9 Å³ per formula unit, formation energy -1235 kcal/mol

Tl2FeS2
Space group C2/m (No. 12), 10 atoms in the conventional cell
Cell: a = 7.618 Å, b = 8.052 Å, c = 3.669 Å, β = 90.23 °
Tl ×4 at 0.5000 0.2139 0.0000
Fe ×2 at 0.0000 0.0000 0.5000
S ×4 at 0.7106 0.0000 0.4995
Volume 112.5 Å³ per formula unit, formation energy -15 kcal/mol

NdMnIn
Space group P-6m2 (No. 187), 3 atoms in the conventional cell
Cell: a = 4.845 Å, c = 3.611 Å
Nd ×1 at 0.3333 0.6667 0.0000
Mn ×1 at 0.6667 0.3333 0.5000
In ×1 at 0.0000 0.0000 0.5000
Volume 73.4 Å³ per formula unit, formation energy -24 kcal/mol

AgTeO3
Space group P2_1/c (No. 14), 40 atoms in the conventional cell
Cell: a = 6.414 Å, b = 6.955 Å, c = 13.155 Å, β = 90.29 °
Ag ×4 at 0.4996 0.1931 0.4456
Ag ×4 at 0.4675 0.4271 0.7044
Te ×4 at 0.0025 0.1320 0.9083
Te ×4 at 0.1312 0.8454 0.3573
O ×4 at 0.8360 0.9203 0.9675
O ×4 at 0.1579 0.6854 0.0150
O ×4 at 0.4191 0.6375 0.8621
O ×4 at 0.8035 0.3509 0.3029
O ×4 at 0.8082 0.6838 0.1368
O ×4 at 0.8405 0.0628 0.1635
Volume 73.4 Å³ per formula unit, formation energy -99 kcal/mol

Tb3Ho
Space group I4/mmm (No. 139), 8 atoms in the conventional cell
Cell: a = 4.975 Å, c = 9.954 Å
Tb ×4 at 0.5000 0.0000 0.7500
Tb ×2 at 0.5000 0.5000 0.0000
Ho ×2 at 0.0000 0.0000 0.0000
Volume 123.2 Å³ per formula unit, formation energy 2 kcal/mol
Same arrangement of atoms: Pm3Nd, Ac3Dy, Ni3Zn, PmY3

BaCaCeNbO6
Space group P1 (No. 1), 40 atoms in the conventional cell
Cell: a = 8.388 Å, b = 8.389 Å, c = 8.401 Å, α = 90.49 °, β = 90.55 °, γ = 90.19 °
Ba ×1 at 0.0009 0.0217 0.9969
Ba ×1 at 0.5043 0.4975 0.4975
Ba ×1 at 0.5272 0.9892 0.4998
Ba ×1 at 0.5002 0.9848 0.9999
Ca ×1 at 0.4958 0.4475 0.0019
Ca ×1 at 0.9994 0.5219 0.4952
Ca ×1 at 0.9938 0.0523 0.5015
Ca ×1 at 0.0615 0.5065 0.0007
Ce ×1 at 0.2461 0.7528 0.7442
Ce ×1 at 0.2501 0.2501 0.2583
Ce ×1 at 0.7613 0.7450 0.2427
Ce ×1 at 0.7587 0.2635 0.7516
Nb ×1 at 0.7558 0.2621 0.2452
Nb ×1 at 0.7575 0.7393 0.7525
Nb ×1 at 0.2476 0.2572 0.7505
Nb ×1 at 0.2433 0.7448 0.2509
O ×1 at 0.7010 0.2182 0.0188
O ×1 at 0.7692 0.8068 0.9742
O ×1 at 0.2923 0.2127 0.9842
O ×1 at 0.2207 0.7900 0.0211
O ×1 at 0.7957 0.0279 0.2898
O ×1 at 0.1842 0.9698 0.3029
O ×1 at 0.8063 0.9797 0.6979
O ×1 at 0.1947 0.0278 0.7100
O ×1 at 0.9787 0.2971 0.1882
O ×1 at 0.0216 0.2929 0.8184
O ×1 at 0.0177 0.6603 0.2439
O ×1 at 0.9794 0.6619 0.7551
O ×1 at 0.8107 0.3027 0.4786
O ×1 at 0.7578 0.6965 0.5166
O ×1 at 0.1838 0.3034 0.5263
O ×1 at 0.2408 0.6804 0.4780
O ×1 at 0.6845 0.4808 0.2160
O ×1 at 0.2977 0.5130 0.1866
O ×1 at 0.6774 0.5241 0.7982
O ×1 at 0.2911 0.4836 0.8072
O ×1 at 0.5209 0.2202 0.2973
O ×1 at 0.4752 0.2276 0.7047
O ×1 at 0.4724 0.7894 0.2559
O ×1 at 0.5225 0.7970 0.7409
Volume 147.8 Å³ per formula unit, formation energy -765 kcal/mol

VF4
Space group C2/m (No. 12), 10 atoms in the conventional cell
Cell: a = 9.973 Å, b = 3.010 Å, c = 4.688 Å, β = 117.46 °
V ×2 at 0.0000 0.5000 0.5000
F ×4 at 0.8849 0.5000 0.0912
F ×4 at 0.8893 0.0000 0.5449
Volume 62.4 Å³ per formula unit, formation energy -325 kcal/mol